# Isostructural Mn2EC6N6, E = Fe, Ru and Os, P-31m (No. 162) (computed, ±0.05 eV per atom)

{"compound": "Mn2FeC6N6", "a (Å)": "6.039", "c (Å)": "6.435", "E–C distance (Å)": "1.88", "formation energy (eV per formula unit)": "0.35"}
{"compound": "Mn2RuC6N6", "a (Å)": "6.074", "c (Å)": "6.721", "E–C distance (Å)": "2.00", "formation energy (eV per formula unit)": "0.13"}
{"compound": "Mn2OsC6N6", "a (Å)": "6.076", "c (Å)": "6.722", "E–C distance (Å)": "2.01", "formation energy (eV per formula unit)": "0.04"}


# Isostructural ZnMn2L4, L = S, Se and Te, Fd-3m (No. 227) (±0.03 eV per atom)

compound,a (Å),formation energy (eV per formula unit)
ZnMn2S4,10.095,-5.94
ZnMn2Se4,10.616,-5.14
ZnMn2Te4,11.473,-3.05


# Isostructural TAl12, T = Mn, Tc and Re, Im-3 (No. 204) (±1.2 kcal/mol per atom)

{"compound": "MnAl12", "a (Å)": "7.446", "T–Al distance (Å)": "2.66", "energy of formation (kcal/mol)": "-26"}
{"compound": "TcAl12", "a (Å)": "7.490", "T–Al distance (Å)": "2.70", "energy of formation (kcal/mol)": "-53"}
{"compound": "ReAl12", "a (Å)": "7.493", "T–Al distance (Å)": "2.70", "energy of formation (kcal/mol)": "-41"}